Relaxed crystal structure (calculated, from a machine-learned potential, ±0.03 eV per atom)

CaSbO3
Space group P2_1 (No. 4), 20 atoms in the conventional cell
Cell: a = 5.947 Å, b = 5.792 Å, c = 7.625 Å, β = 93.34 °
Ca ×2; neighbours 7 O at 2.34–3.01 Å
Ca ×2; neighbours 8 O at 2.24–3.09 Å
Sb ×2; neighbours 4 O at 1.98–2.23 Å
Sb ×2; neighbours 6 O at 1.93–2.08 Å
O ×2; neighbours 2 Sb at 1.96–2.23 Å, 2 Ca at 2.32–2.56 Å
O ×2; neighbours 2 Sb at 2.01–2.15 Å, 2 Ca at 2.34–2.46 Å
O ×2; neighbours 2 Sb at 1.98–2.08 Å, 3 Ca at 2.37–3.09 Å
O ×2; neighbours 1 Sb at 1.95 Å, 3 Ca at 2.40–2.64 Å
O ×2; neighbours 2 Sb at 2.04 Å, 2 Ca at 2.41–2.59 Å
O ×2; neighbours 1 Sb at 1.93 Å, 3 Ca at 2.24–2.98 Å
Volume 65.6 Å³ per formula unit, formation energy −11.54 eV per formula unit